Relaxed crystal structures (computed, ±0.03 eV per atom)

Fe5O2F8
Space group P1 (No. 1), 30 atoms in the conventional cell
Cell: a = 4.671 Å, b = 7.871 Å, c = 9.858 Å, α = 71.83 °, β = 89.02 °, γ = 89.32 °
Fe ×1 at 0.5155 0.2910 0.1113; neighbours 1 O at 1.87 Å, 5 F at 1.94–2.06 Å
Fe ×1 at 0.4862 0.1015 0.7009; neighbours 1 O at 1.94 Å, 5 F at 2.02–2.11 Å
Fe ×1 at 0.5148 0.9204 0.3023; neighbours 1 O at 1.87 Å, 5 F at 1.95–2.08 Å
Fe ×1 at 0.4824 0.6945 0.9084; neighbours 1 O at 1.92 Å, 5 F at 2.03–2.16 Å
Fe ×1 at 0.4828 0.5070 0.5035; neighbours 1 O at 1.91 Å, 5 F at 2.06–2.16 Å
Fe ×1 at 0.0143 0.6151 0.1914; neighbours 1 O at 1.93 Å, 5 F at 2.06–2.16 Å
Fe ×1 at 0.9759 0.2026 0.3975; neighbours 1 O at 1.98 Å, 5 F at 2.02–2.13 Å
Fe ×1 at 0.0080 0.7834 0.6080; neighbours 5 F at 1.99–2.17 Å, 1 O at 1.99 Å
Fe ×1 at 0.0323 0.3895 0.7870; neighbours 2 O at 1.83–1.89 Å, 4 F at 2.00–2.20 Å
Fe ×1 at 0.0292 0.9919 0.9811; neighbours 2 O at 1.84–1.86 Å, 4 F at 1.97–2.18 Å
O ×1 at 0.1937 0.7690 0.0195; neighbours 3 Fe at 1.84–1.93 Å
O ×1 at 0.1987 0.5492 0.6307; neighbours 3 Fe at 1.83–1.99 Å
O ×1 at 0.1947 0.1594 0.8227; neighbours 3 Fe at 1.86–1.94 Å
O ×1 at 0.6834 0.1425 0.2770; neighbours 3 Fe at 1.87–1.98 Å
F ×1 at 0.1968 0.9592 0.4201; neighbours 3 Fe at 1.95–2.12 Å
F ×1 at 0.2008 0.3640 0.2173; neighbours 3 Fe at 1.97–2.11 Å
F ×1 at 0.2851 0.0654 0.1244; neighbours 3 Fe at 2.06–2.08 Å
F ×1 at 0.3161 0.6900 0.3160; neighbours 3 Fe at 2.01–2.11 Å
F ×1 at 0.2922 0.4370 0.9371; neighbours 3 Fe at 2.04–2.16 Å
F ×1 at 0.3110 0.8549 0.7179; neighbours 3 Fe at 1.99–2.08 Å
F ×1 at 0.3019 0.2596 0.5082; neighbours 3 Fe at 2.02–2.12 Å
F ×1 at 0.6998 0.7578 0.4719; neighbours 3 Fe at 1.97–2.16 Å
F ×1 at 0.7094 0.3366 0.6769; neighbours 3 Fe at 2.00–2.11 Å
F ×1 at 0.7040 0.9362 0.8788; neighbours 3 Fe at 1.97–2.11 Å
F ×1 at 0.6922 0.5208 0.0875; neighbours 3 Fe at 1.94–2.11 Å
F ×1 at 0.8049 0.4629 0.3734; neighbours 3 Fe at 2.06–2.13 Å
F ×1 at 0.8021 0.0316 0.5851; neighbours 3 Fe at 2.02–2.12 Å
F ×1 at 0.7880 0.8627 0.1696; neighbours 3 Fe at 1.96–2.16 Å
F ×1 at 0.7900 0.2325 0.9780; neighbours 3 Fe at 1.97–2.20 Å
F ×1 at 0.7937 0.6118 0.7967; neighbours 3 Fe at 2.03–2.17 Å
Volume 172.2 Å³ per formula unit, formation energy -34.26 eV per formula unit

---

FeOF
Space group Pmmn (No. 59), 6 atoms in the conventional cell, origin choice 2
Cell: a = 3.068 Å, b = 3.796 Å, c = 5.696 Å
Fe ×2 at 0.7500 0.2500 0.3363; neighbours 2 F at 1.95 Å, 4 O at 1.95–2.07 Å
O ×2 at 0.2500 0.2500 0.5814; neighbours 4 Fe at 1.95–2.07 Å
F ×2 at 0.2500 0.2500 0.1241; neighbours 2 Fe at 1.95 Å
Volume 33.2 Å³ per formula unit, formation energy -6.11 eV per formula unit

---

Fe4O3F5
Space group P-1 (No. 2), 24 atoms in the conventional cell
Cell: a = 4.637 Å, b = 5.595 Å, c = 10.256 Å, α = 95.79 °, β = 90.41 °, γ = 91.07 °
Fe ×1 at 0.5000 0.5000 0.5000; neighbours 2 O at 1.92 Å, 4 F at 2.00–2.02 Å
Fe ×1 at 0.5000 0.0000 0.0000; neighbours 2 O at 1.92 Å, 4 F at 1.97–1.99 Å
Fe ×2 at 0.4347 0.2450 0.7456; neighbours 3 O at 1.88–1.91 Å, 3 F at 2.15–2.19 Å
Fe ×1 at 0.0000 0.5000 0.0000; neighbours 2 O at 1.97 Å, 4 F at 2.01–2.07 Å
Fe ×2 at 0.9660 0.2514 0.2390; neighbours 2 O at 1.87 Å, 4 F at 1.98–2.08 Å
Fe ×1 at 0.0000 0.0000 0.5000; neighbours 2 O at 2.00 Å, 4 F at 2.10–2.13 Å
O ×2 at 0.8017 0.5148 0.1701; neighbours 3 Fe at 1.87–1.97 Å
O ×2 at 0.7076 0.0154 0.1639; neighbours 3 Fe at 1.87–1.92 Å
O ×2 at 0.6940 0.7638 0.4289; neighbours 3 Fe at 1.88–2.00 Å
F ×2 at 0.7930 0.2779 0.4160; neighbours 3 Fe at 1.98–2.10 Å
F ×2 at 0.7962 0.0127 0.6859; neighbours 3 Fe at 2.07–2.19 Å
F ×2 at 0.7796 0.7692 0.9202; neighbours 3 Fe at 1.97–2.07 Å
F ×2 at 0.6988 0.2654 0.9193; neighbours 3 Fe at 1.99–2.15 Å
F ×2 at 0.7097 0.5222 0.6747; neighbours 3 Fe at 2.02–2.17 Å
Volume 132.3 Å³ per formula unit, formation energy -25.77 eV per formula unit

Relaxed crystal structures (±0.7 kcal/mol per atom)

Fe5O2F8
Space group P1 (No. 1), 30 atoms in the conventional cell
Cell: a = 4.681 Å, b = 5.631 Å, c = 13.275 Å, α = 79.70 °, β = 89.36 °, γ = 88.98 °
Fe ×1 at 0.4810 0.5025 0.0102
Fe ×1 at 0.4929 0.7132 0.3976
Fe ×1 at 0.4632 0.1196 0.2033
Fe ×1 at 0.5205 0.2846 0.5999
Fe ×1 at 0.5372 0.9075 0.7934
Fe ×1 at 0.0194 0.1868 0.3942
Fe ×1 at 0.9852 0.3837 0.8036
Fe ×1 at 0.0136 0.6008 0.1960
Fe ×1 at 0.9996 0.8057 0.6075
Fe ×1 at 0.9779 0.0044 0.9881
O ×1 at 0.7839 0.0733 0.8678
O ×1 at 0.6957 0.9705 0.6648
O ×1 at 0.2912 0.0242 0.3322
O ×1 at 0.3094 0.4143 0.1451
F ×1 at 0.7936 0.2763 0.2662
F ×1 at 0.8117 0.4733 0.6610
F ×1 at 0.8145 0.6962 0.0524
F ×1 at 0.8092 0.8912 0.4548
F ×1 at 0.7151 0.1709 0.0703
F ×1 at 0.7083 0.3800 0.4541
F ×1 at 0.6860 0.5803 0.8656
F ×1 at 0.6997 0.7962 0.2498
F ×1 at 0.2961 0.2057 0.7441
F ×1 at 0.2945 0.8269 0.9345
F ×1 at 0.3102 0.6208 0.5434
F ×1 at 0.2091 0.9302 0.1255
F ×1 at 0.1897 0.3074 0.9459
F ×1 at 0.1957 0.1333 0.5313
F ×1 at 0.1856 0.5125 0.3474
F ×1 at 0.2106 0.7074 0.7500
Volume 172.1 Å³ per formula unit, formation energy −790 kcal/mol

---

Fe2O3F
Space group P1 (No. 1), 30 atoms in the conventional cell
Cell: a = 4.564 Å, b = 7.415 Å, c = 9.638 Å, α = 70.00 °, β = 87.02 °, γ = 88.68 °
Fe ×1 at 0.4684 0.7118 0.8965
Fe ×1 at 0.5299 0.9000 0.3126
Fe ×1 at 0.5260 0.1036 0.7068
Fe ×1 at 0.4563 0.2874 0.1016
Fe ×1 at 0.4723 0.4919 0.4831
Fe ×1 at 0.0441 0.3960 0.8041
Fe ×1 at 0.0064 0.7967 0.6043
Fe ×1 at 0.9982 0.1936 0.4020
Fe ×1 at 0.0026 0.6036 0.1943
Fe ×1 at 0.9756 0.0049 0.9925
O ×1 at 0.1805 0.2263 0.9853
O ×1 at 0.1769 0.4282 0.3725
O ×1 at 0.1984 0.6406 0.7757
O ×1 at 0.2916 0.9568 0.8734
O ×1 at 0.3221 0.3287 0.6774
O ×1 at 0.3010 0.5393 0.0763
O ×1 at 0.3048 0.1251 0.2908
O ×1 at 0.3115 0.7436 0.4723
O ×1 at 0.6968 0.8750 0.7211
O ×1 at 0.7098 0.2523 0.5254
O ×1 at 0.6946 0.6705 0.3150
O ×1 at 0.6998 0.0524 0.1310
O ×1 at 0.8193 0.9667 0.4280
O ×1 at 0.8010 0.1574 0.8367
O ×1 at 0.8118 0.7824 0.0136
F ×1 at 0.2115 0.0390 0.5830
F ×1 at 0.1960 0.8507 0.1675
F ×1 at 0.6975 0.4613 0.9193
F ×1 at 0.8072 0.5539 0.6227
F ×1 at 0.7881 0.3600 0.2150
Volume 61.2 Å³ per formula unit, formation energy −228 kcal/mol

---

FeOF
Space group P4_12_12 (No. 92), 12 atoms in the conventional cell
Cell: a = 4.657 Å, c = 5.972 Å
Fe ×4 at 0.4624 0.5376 0.2500
O ×4 at 0.1804 0.8196 0.2500
F ×4 at 0.7925 0.2075 0.2500
Volume 32.4 Å³ per formula unit, formation energy −144 kcal/mol
Same arrangement of atoms: MnOF, VOF, CoOF